Relaxed crystal structures (calculated, ±5 kJ/mol per atom)

BaMg14TiO16
Space group Pmm2 (No. 25), 32 atoms in the conventional cell
Cell: a = 4.156 Å, b = 8.264 Å, c = 10.031 Å
Ba ×1 at 0.0000 0.0000 0.4515
Mg ×1 at 0.0000 0.0000 0.9781
Mg ×1 at 0.0000 0.5000 0.4765
Mg ×2 at 0.5000 0.2483 0.9863
Mg ×2 at 0.5000 0.2689 0.5631
Mg ×1 at 0.5000 0.5000 0.7939
Mg ×1 at 0.5000 0.0000 0.7633
Mg ×1 at 0.5000 0.5000 0.2597
Mg ×1 at 0.5000 0.0000 0.1823
Mg ×2 at 0.0000 0.2531 0.7618
Mg ×2 at 0.0000 0.2524 0.1946
Ti ×1 at 0.0000 0.5000 0.0031
O ×1 at 0.0000 0.5000 0.7887
O ×1 at 0.0000 0.0000 0.7797
O ×1 at 0.0000 0.5000 0.2469
O ×1 at 0.0000 0.0000 0.1925
O ×2 at 0.5000 0.2589 0.7698
O ×2 at 0.5000 0.2448 0.2113
O ×1 at 0.5000 0.5000 0.9980
O ×1 at 0.5000 0.0000 0.9832
O ×1 at 0.5000 0.5000 0.4715
O ×1 at 0.5000 0.0000 0.5648
O ×2 at 0.0000 0.2462 0.9919
O ×2 at 0.0000 0.2798 0.5542
Volume 344.5 Å³ per formula unit, formation energy -8907 kJ/mol

ZnO2F2
Space group P-1 (No. 2), 5 atoms in the conventional cell
Cell: a = 3.126 Å, b = 3.127 Å, c = 8.233 Å, α = 90.27 °, β = 90.52 °, γ = 119.98 °
Zn ×1 at 0.0000 0.0000 0.5000
O ×2 at 0.9754 0.9803 0.9271
F ×2 at 0.6711 0.3370 0.6151
Volume 69.7 Å³ per formula unit, formation energy -750 kJ/mol

CoNiSb
Space group P3m1 (No. 156), 9 atoms in the conventional cell
Cell: a = 4.039 Å, c = 9.715 Å
Co ×1 at 0.6667 0.3333 0.2548
Co ×1 at 0.6667 0.3333 0.7440
Co ×1 at 0.6667 0.3333 0.9940
Ni ×1 at 0.6667 0.3333 0.4925
Ni ×1 at 0.3333 0.6667 0.1159
Ni ×1 at 0.3333 0.6667 0.3844
Sb ×1 at 0.3333 0.6667 0.8599
Sb ×1 at 0.0000 0.0000 0.1961
Sb ×1 at 0.0000 0.0000 0.5835
Volume 45.8 Å³ per formula unit, formation energy 4 kJ/mol

Rh18NiZn10B8
Space group P4/mbm (No. 127), 74 atoms in the conventional cell
Cell: a = 17.636 Å, c = 2.849 Å
Zn ×4 at 0.0507 0.5507 0.5000
Zn ×4 at 0.7099 0.2099 0.5000
Zn ×8 at 0.3131 0.5318 0.5000
Zn ×4 at 0.1690 0.6690 0.5000
Ni ×2 at 0.0000 0.0000 0.5000
B ×8 at 0.6657 0.0387 0.5000
B ×8 at 0.8334 0.1232 0.5000
Rh ×8 at 0.7441 0.0879 0.0000
Rh ×4 at 0.5819 0.0819 0.0000
Rh ×8 at 0.1749 0.5485 0.0000
Rh ×8 at 0.9014 0.0666 0.0000
Rh ×8 at 0.8397 0.2113 0.0000
Volume 443.0 Å³ per formula unit, formation energy -1484 kJ/mol

MgBi4V2O11
Space group P1 (No. 1), 18 atoms in the conventional cell
Cell: a = 6.243 Å, b = 6.400 Å, c = 7.735 Å, α = 88.33 °, β = 69.72 °, γ = 74.54 °
Mg ×1 at 0.2058 0.4450 0.3470
V ×1 at 0.4968 0.4423 0.9858
V ×1 at 0.9717 0.9587 0.9708
Bi ×1 at 0.7242 0.4111 0.3376
Bi ×1 at 0.6352 0.8710 0.6706
Bi ×1 at 0.2529 0.9161 0.3578
Bi ×1 at 0.0962 0.3603 0.7357
O ×1 at 0.5855 0.7371 0.4494
O ×1 at 0.4357 0.2920 0.4765
O ×1 at 0.2599 0.3393 0.0811
O ×1 at 0.0511 0.9304 0.1656
O ×1 at 0.5344 0.5932 0.7915
O ×1 at 0.0380 0.7231 0.5033
O ×1 at 0.9804 0.2917 0.5161
O ×1 at 0.7865 0.2483 0.9674
O ×1 at 0.4616 0.5888 0.1994
O ×1 at 0.2129 0.0190 0.7606
O ×1 at 0.8424 0.7822 0.9201
Volume 278.7 Å³ per formula unit, formation energy -2961 kJ/mol

Al2Bi7RuBr2Cl8
Space group P2_1/c (No. 14), 80 atoms in the conventional cell
Cell: a = 9.528 Å, b = 17.582 Å, c = 15.000 Å, β = 109.98 °
Al ×4 at 0.6440 0.3193 0.9511
Al ×4 at 0.3499 0.3681 0.1650
Bi ×4 at 0.8202 0.9125 0.0169
Bi ×4 at 0.1946 0.9112 0.0720
Bi ×4 at 0.0448 0.1861 0.1613
Bi ×4 at 0.2851 0.0653 0.2478
Bi ×4 at 0.0443 0.9570 0.2656
Bi ×4 at 0.8074 0.0800 0.1834
Bi ×4 at 0.0801 0.1183 0.3656
Ru ×4 at 0.0149 0.0323 0.0909
Br ×4 at 0.0286 0.7936 0.1359
Br ×4 at 0.4590 0.0112 0.1041
Cl ×4 at 0.4997 0.4050 0.9708
Cl ×4 at 0.8744 0.3498 0.0216
Cl ×4 at 0.5991 0.3088 0.8019
Cl ×4 at 0.6080 0.2140 0.0128
Cl ×4 at 0.2829 0.2723 0.0716
Cl ×4 at 0.2336 0.4672 0.0949
Cl ×4 at 0.5864 0.3822 0.2063
Cl ×4 at 0.2824 0.3458 0.2850
Volume 590.4 Å³ per formula unit, formation energy -1896 kJ/mol

LaNdC4
Space group P4/mmm (No. 123), 6 atoms in the conventional cell
Cell: a = 3.857 Å, c = 6.476 Å
La ×1 at 0.0000 0.0000 0.5000
Nd ×1 at 0.5000 0.5000 0.0000
C ×2 at 0.5000 0.5000 0.5999
C ×2 at 0.0000 0.0000 0.0994
Volume 96.4 Å³ per formula unit, formation energy -169 kJ/mol

Cs2Fe2ZrMo6O24
Space group P-1 (No. 2), 35 atoms in the conventional cell
Cell: a = 8.480 Å, b = 8.523 Å, c = 8.610 Å, α = 99.06 °, β = 99.06 °, γ = 99.81 °
Cs ×2 at 0.8210 0.8190 0.8174
Zr ×1 at 0.5000 0.5000 0.0000
Fe ×1 at 0.0000 0.5000 0.5000
Fe ×1 at 0.5000 0.0000 0.5000
Mo ×2 at 0.7928 0.3146 0.7682
Mo ×2 at 0.7783 0.7960 0.3341
Mo ×2 at 0.3110 0.7747 0.7841
O ×2 at 0.8241 0.4284 0.6162
O ×2 at 0.6344 0.8342 0.4579
O ×2 at 0.4489 0.6404 0.8296
O ×2 at 0.6790 0.1180 0.6795
O ×2 at 0.6664 0.6995 0.1363
O ×2 at 0.1135 0.6581 0.6976
O ×2 at 0.9750 0.2950 0.8734
O ×2 at 0.9008 0.9739 0.3225
O ×2 at 0.2958 0.8982 0.9560
O ×2 at 0.6861 0.4288 0.8964
O ×2 at 0.8903 0.6694 0.4295
O ×2 at 0.4000 0.8870 0.6535
Volume 594.6 Å³ per formula unit, formation energy -7259 kJ/mol

* * *

Relaxed crystal structures (±0.05 eV/atom)

Li2CoFe3O8
Space group C2/m (No. 12), 28 atoms in the conventional cell
Cell: a = 9.754 Å, b = 5.715 Å, c = 5.771 Å, β = 124.56 °
Li ×4 at 0.1190 0.0000 0.8644; neighbours 4 O at 1.90–2.02 Å
Fe ×4 at 0.7500 0.7500 0.5000; neighbours 6 O at 1.86–1.92 Å
Fe ×2 at 0.5000 0.0000 0.0000; neighbours 6 O at 2.00 Å
Co ×2 at 0.5000 0.0000 0.5000; neighbours 6 O at 1.91 Å
O ×4 at 0.2519 0.0000 0.7195; neighbours 1 Li at 1.90 Å, 3 Fe at 1.90–2.01 Å
O ×4 at 0.2612 0.0000 0.2890; neighbours 2 Fe at 1.92 Å, 1 Co at 1.92 Å, 1 Li at 2.02 Å
O ×8 at 0.4813 0.2290 0.7216; neighbours 2 Fe at 1.86–2.00 Å, 1 Li at 1.90 Å, 1 Co at 1.91 Å
Volume 132.5 Å³ per formula unit, formation energy -1.619 eV/atom

Li2SnH10O8
Space group P2_1/c (No. 14), 42 atoms in the conventional cell
Cell: a = 6.061 Å, b = 10.361 Å, c = 5.972 Å, β = 118.08 °
Li ×4 at 0.3278 0.9336 0.1554; neighbours 4 O at 1.93–2.01 Å
Sn ×2 at 0.0000 0.0000 0.5000; neighbours 6 O at 2.05 Å
H ×4 at 0.9397 0.8783 0.1155; neighbours 1 O at 0.97 Å
H ×4 at 0.8515 0.2072 0.2128; neighbours 1 O at 0.98 Å
H ×4 at 0.7021 0.8054 0.3659; neighbours 1 O at 0.97 Å
H ×4 at 0.3601 0.1240 0.3495; neighbours 1 O at 0.99 Å
H ×4 at 0.5202 0.1309 0.1969; neighbours 1 O at 0.99 Å
O ×4 at 0.0922 0.8852 0.2766; neighbours 1 H at 0.97 Å, 1 Li at 1.95 Å, 1 Sn at 2.05 Å
O ×4 at 0.7924 0.1182 0.1939; neighbours 1 H at 0.98 Å, 1 Li at 1.93 Å, 1 Sn at 2.06 Å
O ×4 at 0.6765 0.8955 0.3928; neighbours 1 H at 0.97 Å, 1 Li at 1.95 Å, 1 Sn at 2.06 Å
O ×4 at 0.3492 0.1269 0.1790; neighbours 2 H at 0.99 Å, 1 Li at 2.01 Å
Volume 165.4 Å³ per formula unit, formation energy -1.440 eV/atom

NpS2O12
Space group Pnma (No. 62), 60 atoms in the conventional cell
Cell: a = 13.373 Å, b = 11.842 Å, c = 5.397 Å
Np ×4 at 0.8288 0.7500 0.2707; neighbours 8 O at 1.75–2.49 Å
S ×8 at 0.6635 0.9425 0.6041; neighbours 4 O at 1.46–1.48 Å
O ×8 at 0.7050 0.0562 0.6108; neighbours 1 S at 1.46 Å, 1 Np at 2.49 Å
O ×8 at 0.7455 0.8616 0.5885; neighbours 1 S at 1.46 Å, 1 Np at 2.44 Å
O ×8 at 0.5874 0.9271 0.4075; neighbours 1 S at 1.48 Å
O ×8 at 0.5957 0.9176 0.8146; neighbours 1 S at 1.48 Å
O ×8 at 0.9257 0.8405 0.4092; neighbours 1 Np at 1.84 Å
O ×4 at 0.7058 0.7500 0.1607; neighbours 1 Np at 1.75 Å
O ×4 at 0.9063 0.7500 0.9868; neighbours 1 Np at 1.85 Å
Volume 213.7 Å³ per formula unit, formation energy -1.019 eV/atom